Mixtures of solids and their lowest-energy products at 0 K (calculated, from a machine-learned potential)

PtS + ZnS: no products of lower energy found
4 P2S3 + 10 Tl = TlP5 + 3 Tl3PS4   -145 ± 20 kcal/mol
PuO2 + Ag: no products of lower energy found
MoCl4 + SrCl2: no products of lower energy found
SiF4 + 4 Li = Si + 4 LiF   -197 ± 4 kcal/mol
CeI3 + PdI2: no products of lower energy found
3 CdCl2 + 2 Er = 3 Cd + 2 ErCl3   -181 ± 5 kcal/mol
ZrO2 + 4 Li = Zr + 2 Li2O   -24 ± 3 kcal/mol
UCl6 + 3 Eu = U + 3 EuCl2   -331 ± 5 kcal/mol
RbBr + NbBr5: no products of lower energy found

---

PtS polymorphs (±0.3 kcal/mol)

1) P4_2/mmc, 36.5 Å³ per formula unit, energy above the lowest 0.0 kcal/mol
   Pt: 4 S at 2.31 Å
   S: 4 Pt at 2.31 Å
2) P4_2/m, 33.6 Å³ per formula unit, energy above the lowest 0.4 kcal/mol
   Pt: 4 S at 2.33 Å
   Pt: 4 S at 2.30 Å
   Pt: 4 S at 2.32–2.34 Å
   S: 4 Pt at 2.30–2.34 Å